Crystal structures (computed, ±1.2 kcal/mol per atom)

Nd6Nb4Al43
Space group P6_3/mcm (No. 193), 106 atoms in the conventional cell
Cell: a = 11.118 Å, c = 17.940 Å
Nd ×12; neighbours 15 Al at 3.08–3.50 Å, 1 Nd at 3.48 Å, 1 Nb at 3.56 Å
Nb ×2; neighbours 12 Al at 2.72–2.88 Å
Nb ×6; neighbours 10 Al at 2.61–2.75 Å, 2 Nd at 3.56 Å
Al ×12; neighbours 1 Nb at 2.73 Å, 7 Al at 2.75–2.87 Å, 2 Nd at 3.12 Å
Al ×12; neighbours 2 Nb at 2.72 Å, 7 Al at 2.77–2.95 Å, 1 Nd at 3.50 Å
Al ×12; neighbours 6 Al at 2.76–2.87 Å, 4 Nd at 3.14–3.42 Å
Al ×6; neighbours 2 Nb at 2.61 Å, 10 Al at 2.83–2.95 Å
Al ×8; neighbours 9 Al at 2.74–2.85 Å, 3 Nd at 3.27 Å
Al ×12; neighbours 7 Al at 2.76–2.92 Å, 1 Nb at 2.88 Å, 2 Nd at 3.27–3.30 Å
Al ×24; neighbours 6 Al at 2.74–2.92 Å, 1 Nb at 2.75 Å, 2 Nd at 3.08–3.37 Å
Volume 960.2 Å³ per formula unit, formation energy -451 kcal/mol

NbNi2Al
Space group Fm-3m (No. 225), 16 atoms in the conventional cell
Cell: a = 5.961 Å
Nb ×4; neighbours 8 Ni at 2.58 Å, 6 Al at 2.98 Å
Al ×4; neighbours 8 Ni at 2.58 Å, 6 Nb at 2.98 Å
Ni ×8; neighbours 4 Al at 2.58 Å, 4 Nb at 2.58 Å, 6 Ni at 2.98 Å
Volume 52.9 Å³ per formula unit, formation energy -41 kcal/mol

AlNbO4
Space group C2/m (No. 12), 24 atoms in the conventional cell
Cell: a = 11.865 Å, b = 3.755 Å, c = 6.541 Å, β = 105.93 °
Nb ×4; neighbours 6 O at 1.77–2.56 Å
Al ×4; neighbours 6 O at 1.83–1.99 Å
O ×4; neighbours 3 Nb at 1.98–2.56 Å, 1 Al at 1.99 Å
O ×4; neighbours 2 Al at 1.92 Å, 1 Nb at 1.99 Å
O ×4; neighbours 2 Al at 1.83–1.93 Å, 1 Nb at 1.91 Å
O ×4; neighbours 1 Nb at 1.77 Å, 1 Al at 1.88 Å
Volume 70.1 Å³ per formula unit, formation energy -424 kcal/mol

---

Crystal structures (±3 kJ/mol per atom)

### AlNbO4
Space group C2/m (No. 12), 48 atoms in the conventional cell
Cell: a = 12.028 Å, b = 3.750 Å, c = 12.945 Å, β = 106.71 °
Nb ×4 at 0.8017 0.0000 0.3641; neighbours 6 O at 1.78–2.39 Å
Nb ×4 at 0.1073 0.0000 0.8648; neighbours 6 O at 1.79–2.26 Å
Al ×4 at 0.5948 0.5000 0.3438; neighbours 6 O at 1.82–2.05 Å
Al ×4 at 0.8048 0.0000 0.8458; neighbours 6 O at 1.82–2.09 Å
O ×4 at 0.6381 0.5000 0.4935; neighbours 1 Nb at 1.78 Å, 1 Al at 1.86 Å
O ×4 at 0.7427 0.0000 0.6778; neighbours 2 Nb at 1.98 Å, 2 Al at 2.05–2.09 Å
O ×4 at 0.6307 0.0000 0.3479; neighbours 2 Al at 1.92 Å, 1 Nb at 2.01 Å
O ×4 at 0.0571 0.0000 0.1873; neighbours 2 Al at 1.83–1.94 Å, 1 Nb at 1.90 Å
O ×4 at 0.1338 0.0000 0.0081; neighbours 1 Nb at 1.79 Å, 1 Al at 1.82 Å
O ×4 at 0.0619 0.0000 0.6832; neighbours 1 Al at 1.82 Å, 2 Nb at 1.91–2.26 Å
O ×4 at 0.2311 0.5000 0.1718; neighbours 2 Al at 1.92 Å, 2 Nb at 2.13–2.39 Å
O ×4 at 0.1477 0.5000 0.8523; neighbours 1 Al at 1.92 Å, 2 Nb at 1.96 Å
Volume 69.9 Å³ per formula unit, formation energy -1785 kJ/mol

### AlNbO4
Space group C2/m (No. 12), 144 atoms in the conventional cell
Cell: a = 12.076 Å, b = 3.754 Å, c = 36.954 Å, β = 90.75 °
Nb ×4 at 0.0103 0.5000 0.6226; neighbours 6 O at 1.79–2.27 Å
Nb ×4 at 0.1810 0.5000 0.7898; neighbours 6 O at 1.78–2.29 Å
Nb ×4 at 0.8508 0.0000 0.9560; neighbours 6 O at 1.78–2.30 Å
Nb ×4 at 0.0202 0.0000 0.1224; neighbours 6 O at 1.78–2.30 Å
Nb ×4 at 0.1897 0.0000 0.2882; neighbours 6 O at 1.78–2.28 Å
Nb ×4 at 0.8457 0.5000 0.5456; neighbours 6 O at 1.78–2.37 Å
Al ×4 at 0.8554 0.5000 0.4476; neighbours 6 O at 1.82–2.07 Å
Al ×4 at 0.1928 0.0000 0.3851; neighbours 6 O at 1.82–2.04 Å
Al ×4 at 0.0139 0.5000 0.7207; neighbours 6 O at 1.84–1.98 Å
Al ×4 at 0.1829 0.5000 0.8876; neighbours 6 O at 1.84–1.96 Å
Al ×4 at 0.0217 0.0000 0.2203; neighbours 6 O at 1.84–1.96 Å
Al ×4 at 0.8524 0.0000 0.0539; neighbours 6 O at 1.84–1.96 Å
O ×4 at 0.8425 0.5000 0.3950; neighbours 2 Al at 1.84–1.95 Å, 1 Nb at 1.90 Å
O ×4 at 0.9970 0.5000 0.5612; neighbours 1 Al at 1.82 Å, 2 Nb at 1.91–2.27 Å
O ×4 at 0.8345 0.0000 0.8941; neighbours 1 Al at 1.84 Å, 2 Nb at 1.86–2.30 Å
O ×4 at 0.1650 0.5000 0.7281; neighbours 1 Al at 1.84 Å, 2 Nb at 1.86–2.29 Å
O ×4 at 0.0039 0.0000 0.0604; neighbours 1 Al at 1.84 Å, 2 Nb at 1.86–2.30 Å
O ×4 at 0.1734 0.0000 0.2267; neighbours 1 Al at 1.84 Å, 2 Nb at 1.87–2.28 Å
O ×4 at 0.2060 0.0000 0.3362; neighbours 1 Nb at 1.78 Å, 1 Al at 1.82 Å
O ×4 at 0.8595 0.5000 0.4978; neighbours 1 Nb at 1.78 Å, 1 Al at 1.86 Å
O ×4 at 0.1940 0.5000 0.8380; neighbours 1 Nb at 1.78 Å, 1 Al at 1.84 Å
O ×4 at 0.0261 0.5000 0.6709; neighbours 1 Nb at 1.79 Å, 1 Al at 1.85 Å
O ×4 at 0.8635 0.0000 0.0042; neighbours 1 Nb at 1.78 Å, 1 Al at 1.84 Å
O ×4 at 0.0329 0.0000 0.1706; neighbours 1 Nb at 1.78 Å, 1 Al at 1.84 Å
O ×4 at 0.1855 0.0000 0.4403; neighbours 2 Nb at 1.99 Å, 2 Al at 2.04–2.07 Å
O ×4 at 0.8377 0.5000 0.6096; neighbours 2 Al at 1.92 Å, 2 Nb at 2.13–2.37 Å
O ×4 at 0.0068 0.5000 0.7742; neighbours 3 Al at 1.92–1.98 Å, 1 Nb at 2.17 Å
O ×4 at 0.1762 0.5000 0.9406; neighbours 3 Al at 1.92–1.96 Å, 1 Nb at 2.18 Å
O ×4 at 0.8456 0.0000 0.1069; neighbours 3 Al at 1.92–1.96 Å, 1 Nb at 2.18 Å
O ×4 at 0.0147 0.0000 0.2734; neighbours 3 Al at 1.92–1.96 Å, 1 Nb at 2.18 Å
O ×4 at 0.0333 0.0000 0.3822; neighbours 1 Al at 1.93 Å, 2 Nb at 1.96 Å
O ×4 at 0.8544 0.5000 0.7168; neighbours 1 Al at 1.93 Å, 2 Nb at 1.96 Å
O ×4 at 0.1802 0.0000 0.5510; neighbours 2 Al at 1.93 Å, 1 Nb at 2.01 Å
O ×4 at 0.0231 0.5000 0.8832; neighbours 1 Al at 1.93 Å, 2 Nb at 1.96 Å
O ×4 at 0.8620 0.0000 0.2158; neighbours 1 Al at 1.93 Å, 2 Nb at 1.96 Å
O ×4 at 0.1926 0.5000 0.0496; neighbours 1 Al at 1.93 Å, 2 Nb at 1.96 Å
Volume 69.8 Å³ per formula unit, formation energy -1800 kJ/mol

### AlNb3P6O24
Space group R3 (No. 146), 102 atoms in the conventional cell
Cell: a = 8.556 Å, c = 21.863 Å
Nb ×3 at 0.6667 0.3333 0.6918; neighbours 6 O at 1.93–1.96 Å
Nb ×3 at 0.3333 0.6667 0.8075; neighbours 6 O at 1.93–1.96 Å
Nb ×3 at 0.6667 0.3333 0.9719; neighbours 6 O at 1.92–1.98 Å
Al ×3 at 0.0000 0.0000 0.8571; neighbours 6 O at 1.86–1.89 Å
P ×9 at 0.3185 0.9475 0.9153; neighbours 4 O at 1.48–1.55 Å
P ×9 at 0.2766 0.2721 0.7526; neighbours 4 O at 1.48–1.55 Å
O ×9 at 0.3038 0.8362 0.9725; neighbours 1 P at 1.54 Å, 1 Nb at 1.96 Å
O ×9 at 0.1972 0.1559 0.8072; neighbours 1 P at 1.48 Å, 1 Al at 1.89 Å
O ×9 at 0.0235 0.8295 0.6935; neighbours 1 P at 1.53 Å, 1 Nb at 1.98 Å
O ×9 at 0.1345 0.5005 0.8609; neighbours 1 P at 1.54 Å, 1 Nb at 1.96 Å
O ×9 at 0.1523 0.9573 0.9066; neighbours 1 P at 1.48 Å, 1 Al at 1.86 Å
O ×9 at 0.4689 0.3053 0.7420; neighbours 1 P at 1.54 Å, 1 Nb at 1.93 Å
O ×9 at 0.1649 0.7042 0.7598; neighbours 1 P at 1.55 Å, 1 Nb at 1.93 Å
O ×9 at 0.8633 0.3502 0.9245; neighbours 1 P at 1.55 Å, 1 Nb at 1.92 Å
Volume 462.0 Å³ per formula unit, formation energy -8919 kJ/mol
Same arrangement of atoms: FeNb3P6O24, CrTi3P6O24, CoNb3P6O24, CrV3P6O24

### Al3NbP2S4O24
Space group P1 (No. 1), 102 atoms in the conventional cell
Cell: a = 8.223 Å, b = 8.236 Å, c = 21.330 Å, α = 89.98 °, β = 89.98 °, γ = 60.15 °
Nb: neighbours 6 O at 1.84–2.05 Å
Al: neighbours 6 O at 1.79–1.97 Å
P: neighbours 4 O at 1.48–1.62 Å
S: neighbours 4 O at 1.44–1.51 Å
O: neighbours 0 to 1 S at 1.44–1.51 Å, 0 to 1 Al at 1.79–1.97 Å, 0 to 1 P at 1.48–1.62 Å, 0 to 1 Nb at 1.84–2.05 Å
Volume 417.6 Å³ per formula unit, formation energy -7611 kJ/mol

### Pb2AlNbO6
Space group Fm-3m (No. 225), 40 atoms in the conventional cell
Cell: a = 7.800 Å
Nb ×4 at 0.5000 0.5000 0.0000; neighbours 6 O at 1.98 Å
Al ×4 at 0.0000 0.0000 0.5000; neighbours 6 O at 1.92 Å
Pb ×8 at 0.2500 0.7500 0.2500; neighbours 12 O at 2.76 Å
O ×24 at 0.2458 0.5000 0.0000; neighbours 1 Al at 1.92 Å, 1 Nb at 1.98 Å, 4 Pb at 2.76 Å
Volume 118.6 Å³ per formula unit, formation energy -2245 kJ/mol
Same arrangement of atoms: K2CuScCl6, Cs2KLaCl6, Cs2AgNdF6, Rb2NaScBr6

### Rb4Al2Nb35O70
Space group P-1 (No. 2), 111 atoms in the conventional cell
Cell: a = 7.799 Å, b = 7.799 Å, c = 26.368 Å, α = 89.94 °, β = 89.84 °, γ = 60.03 °
Rb ×2 at 0.6647 0.6659 0.9638; neighbours 12 O at 3.01–3.19 Å
Rb ×2 at 0.0016 0.9998 0.3215; neighbours 12 O at 2.89–2.99 Å
Nb ×2 at 0.5989 0.2714 0.9082; neighbours 6 O at 1.82–2.29 Å
Nb ×2 at 0.0032 0.9993 0.1858; neighbours 6 O at 1.98–2.00 Å
Nb ×2 at 0.7812 0.0257 0.4563; neighbours 5 O at 2.04–2.23 Å, 4 Nb at 2.80 Å
Nb ×2 at 0.6875 0.8598 0.8163; neighbours 5 O at 2.06–2.21 Å, 4 Nb at 2.78–2.81 Å
Nb ×2 at 0.3607 0.5307 0.2706; neighbours 5 O at 2.03–2.32 Å, 4 Nb at 2.81–2.86 Å
Nb ×2 at 0.3956 0.5321 0.6329; neighbours 6 O at 1.93–2.14 Å
Nb ×2 at 0.6663 0.6667 0.5377; neighbours 6 O at 1.93–2.08 Å
Nb ×2 at 0.1435 0.5492 0.1837; neighbours 5 O at 2.05–2.21 Å, 4 Nb at 2.78–2.81 Å
Nb ×2 at 0.4692 0.9288 0.3670; neighbours 6 O at 1.93–2.14 Å
Nb ×2 at 0.8062 0.2192 0.5437; neighbours 5 O at 2.04–2.23 Å, 4 Nb at 2.80 Å
Nb ×2 at 0.2664 0.1292 0.9084; neighbours 6 O at 1.85–2.27 Å
Nb ×2 at 0.0699 0.3970 0.6329; neighbours 6 O at 1.92–2.14 Å
Nb ×2 at 0.4471 0.6912 0.8163; neighbours 5 O at 2.05–2.21 Å, 4 Nb at 2.78–2.81 Å
Nb ×1 at 0.0000 0.0000 0.0000; neighbours 6 O at 1.99–2.04 Å
Nb ×2 at 0.1236 0.6037 0.9084; neighbours 6 O at 1.82–2.29 Å
Nb ×2 at 0.4669 0.8897 0.7294; neighbours 5 O at 2.03–2.31 Å, 4 Nb at 2.81–2.86 Å
Nb ×2 at 0.9739 0.8066 0.5437; neighbours 5 O at 2.04–2.23 Å, 4 Nb at 2.80 Å
Nb ×2 at 0.8875 0.6418 0.7294; neighbours 5 O at 2.03–2.31 Å, 4 Nb at 2.81–2.86 Å
Al ×2 at 0.6694 0.6667 0.2068; neighbours 4 O at 1.74–1.77 Å
O ×2 at 0.3654 0.5382 0.1374; neighbours 3 Nb at 2.03–2.08 Å, 1 Rb at 3.18 Å
O ×2 at 0.8967 0.6388 0.8628; neighbours 3 Nb at 2.04–2.08 Å, 1 Rb at 3.16 Å
O ×2 at 0.7100 0.8613 0.3288; neighbours 3 Nb at 1.96–2.31 Å, 1 Rb at 2.97 Å
O ×2 at 0.0326 0.2024 0.5904; neighbours 3 Nb at 2.02–2.10 Å, 1 Rb at 2.89 Å
O ×2 at 0.5703 0.3014 0.3190; neighbours 3 Nb at 1.93–2.14 Å, 1 Rb at 2.99 Å
O ×2 at 0.2332 0.9247 0.7713; neighbours 3 Nb at 1.98–2.12 Å, 1 Rb at 2.94 Å
O ×2 at 0.7984 0.2357 0.4096; neighbours 3 Nb at 2.02–2.10 Å, 1 Rb at 2.89 Å
O ×2 at 0.8685 0.4315 0.6810; neighbours 3 Nb at 1.93–2.14 Å, 1 Rb at 2.99 Å
O ×2 at 0.5682 0.2918 0.6712; neighbours 3 Nb at 1.96–2.32 Å, 1 Rb at 2.97 Å
O ×2 at 0.9221 0.8402 0.7713; neighbours 3 Nb at 1.98–2.12 Å, 1 Rb at 2.94 Å
O ×2 at 0.0153 0.2058 0.0446; neighbours 2 Nb at 1.82–2.04 Å, 1 Rb at 3.12 Å
O ×2 at 0.3821 0.5076 0.9386; neighbours 2 Nb at 1.94 Å, 2 Rb at 3.01–3.09 Å
O ×2 at 0.9101 0.5846 0.2278; neighbours 1 Al at 1.75 Å, 2 Nb at 2.03–2.06 Å
O ×2 at 0.3030 0.1297 0.3191; neighbours 3 Nb at 1.93–2.14 Å, 1 Rb at 2.99 Å
O ×2 at 0.8307 0.2370 0.1438; neighbours 3 Nb at 2.00–2.21 Å
O ×2 at 0.2651 0.1640 0.5002; neighbours 3 Nb at 1.93–2.11 Å
O ×2 at 0.3297 0.3326 0.8603; neighbours 1 Al at 1.77 Å, 3 Nb at 2.27–2.29 Å
O ×2 at 0.7863 0.0157 0.0447; neighbours 2 Nb at 1.85–1.99 Å, 1 Rb at 3.14 Å
O ×2 at 0.8975 0.6149 0.0616; neighbours 2 Nb at 1.92–1.96 Å, 2 Rb at 3.07 Å
O ×2 at 0.8629 0.4300 0.3288; neighbours 3 Nb at 1.96–2.31 Å, 1 Rb at 2.97 Å
O ×2 at 0.0957 0.4005 0.4147; neighbours 3 Nb at 1.92–2.23 Å
O ×2 at 0.3324 0.3334 0.5975; neighbours 3 Nb at 2.07 Å
O ×2 at 0.5427 0.0980 0.1373; neighbours 3 Nb at 2.04–2.08 Å, 1 Rb at 3.19 Å
O ×2 at 0.7635 0.0334 0.5904; neighbours 3 Nb at 2.02–2.10 Å, 1 Rb at 2.89 Å
O ×2 at 0.5023 0.1074 0.9385; neighbours 2 Nb at 1.93 Å, 2 Rb at 3.02–3.09 Å
O ×2 at 0.4902 0.0927 0.7721; neighbours 1 Al at 1.74 Å, 2 Nb at 2.03–2.06 Å
O ×2 at 0.4126 0.4927 0.7723; neighbours 1 Al at 1.75 Å, 2 Nb at 2.03–2.06 Å
O ×2 at 0.5710 0.2651 0.5002; neighbours 3 Nb at 1.93–2.11 Å
O ×2 at 0.7586 0.0659 0.8557; neighbours 3 Nb at 1.99–2.21 Å
O ×2 at 0.0627 0.1731 0.8561; neighbours 3 Nb at 2.00–2.21 Å
O ×2 at 0.4947 0.9051 0.5853; neighbours 3 Nb at 1.93–2.23 Å
O ×2 at 0.8361 0.4291 0.4998; neighbours 3 Nb at 1.93–2.11 Å
O ×2 at 0.8377 0.2361 0.7713; neighbours 3 Nb at 1.98–2.12 Å, 1 Rb at 2.94 Å
O ×2 at 0.2058 0.7858 0.0461; neighbours 2 Nb at 1.82–2.04 Å, 1 Rb at 3.15 Å
O ×2 at 0.4013 0.5046 0.4147; neighbours 3 Nb at 1.93–2.23 Å
Volume 1389.3 Å³ per formula unit, formation energy -29394 kJ/mol